# Relaxed crystal structures (calculated, ±0.03 eV/atom)

GaP2I9
Space group Pbca (No. 61), 96 atoms in the conventional cell
Cell: a = 10.719 Å, b = 18.050 Å, c = 20.100 Å
Ga ×8 at 0.1374 0.7210 0.6203; neighbours 4 I at 2.53–2.59 Å
P ×8 at 0.8049 0.9978 0.6284; neighbours 1 P at 2.23 Å, 3 I at 2.40–2.42 Å
P ×8 at 0.6673 0.9251 0.5771; neighbours 1 P at 2.23 Å, 2 I at 2.43 Å
I ×8 at 0.9956 0.7044 0.7197; neighbours 1 Ga at 2.53 Å
I ×8 at 0.2961 0.6140 0.6081; neighbours 1 Ga at 2.59 Å
I ×8 at 0.0111 0.7306 0.5134; neighbours 1 Ga at 2.54 Å
I ×8 at 0.2712 0.8373 0.6353; neighbours 1 Ga at 2.56 Å
I ×8 at 0.7539 0.0377 0.7392; neighbours 1 P at 2.40 Å
I ×8 at 0.9990 0.9295 0.6309; neighbours 1 P at 2.42 Å
I ×8 at 0.8311 0.1056 0.5599; neighbours 1 P at 2.40 Å
I ×8 at 0.6544 0.8346 0.6666; neighbours 1 P at 2.43 Å
I ×8 at 0.4880 0.0056 0.5985; neighbours 1 P at 2.45 Å
Volume 486.1 Å³ per formula unit, formation energy -0.256 eV/atom

---

PdGa2I8
Space group C2/m (No. 12), 22 atoms in the conventional cell
Cell: a = 13.579 Å, b = 8.291 Å, c = 7.525 Å, β = 94.58 °
Ga ×4 at 0.7892 0.0000 0.6615; neighbours 4 I at 2.49–2.63 Å
Pd ×2 at 0.0000 0.0000 0.0000; neighbours 4 I at 2.62 Å
I ×8 at 0.6168 0.2767 0.1441; neighbours 1 Pd at 2.62 Å, 1 Ga at 2.63 Å
I ×4 at 0.8405 0.0000 0.3493; neighbours 1 Ga at 2.50 Å
I ×4 at 0.6079 0.0000 0.6880; neighbours 1 Ga at 2.49 Å
Volume 422.3 Å³ per formula unit, formation energy -0.493 eV/atom

---

Rb3GaI6
Space group Fm-3m (No. 225), 40 atoms in the conventional cell
Cell: a = 12.180 Å
Rb ×8 at 0.7500 0.7500 0.2500; neighbours 12 I at 4.32 Å
Rb ×4 at 0.0000 0.0000 0.0000; neighbours 6 I at 3.34 Å
Ga ×4 at 0.0000 0.0000 0.5000; neighbours 6 I at 2.75 Å
I ×24 at 0.7256 0.0000 0.0000; neighbours 1 Ga at 2.75 Å, 5 Rb at 3.34–4.32 Å
Volume 451.8 Å³ per formula unit, formation energy -1.132 eV/atom